Crystal structure (calculated, machine-learned potential, ±3 kJ/mol per atom)

Bi2O3
Space group Cm (No. 8), 10 atoms in the conventional cell
Cell: a = 7.352 Å, b = 3.551 Å, c = 7.329 Å, β = 108.82 °
Bi ×2 at 0.0126 0.0000 0.0139; neighbours 5 O at 2.13–2.78 Å
Bi ×2 at 0.4232 0.0000 0.4796; neighbours 5 O at 2.15–2.58 Å
O ×2 at 0.3119 0.0000 0.1696; neighbours 4 Bi at 2.13–2.78 Å
O ×2 at 0.5919 0.5000 0.4589; neighbours 3 Bi at 2.20–2.39 Å
O ×2 at 0.5519 0.0000 0.8520; neighbours 3 Bi at 2.21–2.58 Å
Volume 90.6 Å³ per formula unit, formation energy -486 kJ/mol

* * *

Crystal structures (±1.2 kcal/mol per atom)

LaTiNbO6
Space group Pna2_1 (No. 33), 36 atoms in the conventional cell
Cell: a = 10.900 Å, b = 5.426 Å, c = 7.577 Å
La ×4 at 0.0415 0.9597 0.2499; neighbours 9 O at 2.46–3.35 Å
Ti ×4 at 0.1400 0.4632 0.5173; neighbours 6 O at 1.84–2.11 Å
Nb ×4 at 0.6474 0.0349 0.0029; neighbours 6 O at 1.87–2.19 Å
O ×4 at 0.2095 0.1330 0.4418; neighbours 1 Nb at 1.87 Å, 1 Ti at 2.03 Å, 1 La at 2.52 Å
O ×4 at 0.7107 0.3740 0.0496; neighbours 1 Ti at 1.87 Å, 1 Nb at 2.00 Å, 1 La at 2.55 Å
O ×4 at 0.9747 0.2738 0.4631; neighbours 1 Nb at 1.97 Å, 1 Ti at 2.11 Å, 2 La at 2.46–2.52 Å
O ×4 at 0.4725 0.2294 0.0338; neighbours 1 Ti at 1.90 Å, 1 Nb at 2.19 Å, 2 La at 2.47–2.49 Å
O ×4 at 0.1448 0.5404 0.2462; neighbours 1 Nb at 1.89 Å, 1 Ti at 2.10 Å, 2 La at 2.54–3.35 Å
O ×4 at 0.1244 0.3505 0.7452; neighbours 1 Ti at 1.84 Å, 1 Nb at 2.06 Å, 1 La at 2.47 Å
Volume 112.0 Å³ per formula unit, formation energy −701 kcal/mol

Mg6YAl
Space group Amm2 (No. 38), 16 atoms in the conventional cell
Cell: a = 5.047 Å, b = 6.232 Å, c = 11.679 Å
Y ×2 at 0.5000 0.5000 0.1779; neighbours 2 Al at 3.12 Å, 10 Mg at 3.15–3.34 Å
Mg ×4 at 0.5000 0.2477 0.4242; neighbours 8 Mg at 3.09–3.21 Å, 1 Al at 3.19 Å, 2 Y at 3.28–3.34 Å
Mg ×4 at 0.0000 0.7508 0.0780; neighbours 8 Mg at 3.10–3.43 Å, 2 Al at 3.12 Å, 2 Y at 3.19 Å
Mg ×2 at 0.0000 0.0000 0.3169; neighbours 2 Al at 3.11 Å, 10 Mg at 3.13–3.43 Å
Mg ×2 at 0.0000 0.5000 0.3399; neighbours 10 Mg at 3.13–3.43 Å, 2 Y at 3.15 Å
Al ×2 at 0.5000 0.0000 0.1616; neighbours 8 Mg at 3.11–3.19 Å, 2 Y at 3.12 Å
Volume 183.7 Å³ per formula unit, formation energy −8 kcal/mol

LiVH4P4O14
Space group P-1 (No. 2), 48 atoms in the conventional cell
Cell: a = 7.166 Å, b = 8.193 Å, c = 9.426 Å, α = 110.81 °, β = 103.03 °, γ = 101.40 °
Li ×2 at 0.4457 0.2252 0.2196; neighbours 6 O at 1.83–2.44 Å
V ×1 at 0.0000 0.5000 0.5000; neighbours 6 O at 1.93–2.17 Å
V ×1 at 0.0000 0.0000 0.0000; neighbours 6 O at 1.94–2.17 Å
P ×2 at 0.1842 0.6287 0.8949; neighbours 4 O at 1.49–1.60 Å
P ×2 at 0.1859 0.1308 0.3982; neighbours 4 O at 1.48–1.59 Å
P ×2 at 0.6060 0.8841 0.1250; neighbours 4 O at 1.46–1.60 Å
P ×2 at 0.6068 0.3852 0.6269; neighbours 4 O at 1.46–1.61 Å
H ×2 at 0.7500 0.6903 0.1716; neighbours 1 O at 0.99 Å
H ×2 at 0.7406 0.1842 0.6675; neighbours 1 O at 0.99 Å
H ×2 at 0.9789 0.1723 0.5308; neighbours 1 O at 1.01 Å
H ×2 at 0.9850 0.6746 0.0347; neighbours 1 O at 1.01 Å
O ×2 at 0.1393 0.6260 0.7315; neighbours 1 P at 1.49 Å, 1 V at 1.96 Å
O ×2 at 0.1402 0.1219 0.2312; neighbours 1 P at 1.51 Å, 1 V at 1.96 Å, 1 Li at 2.23 Å
O ×2 at 0.1389 0.4487 0.9049; neighbours 1 P at 1.49 Å
O ×2 at 0.1457 0.9523 0.4105; neighbours 1 P at 1.48 Å
O ×2 at 0.7446 0.9183 0.0302; neighbours 1 P at 1.53 Å, 1 V at 1.94 Å, 1 Li at 2.18 Å
O ×2 at 0.7529 0.4251 0.5416; neighbours 1 P at 1.51 Å, 1 V at 1.93 Å
O ×2 at 0.4482 0.4627 0.2715; neighbours 1 P at 1.46 Å, 1 Li at 1.83 Å
O ×2 at 0.4469 0.9604 0.7767; neighbours 1 P at 1.46 Å, 1 Li at 1.84 Å
O ×2 at 0.4125 0.7362 0.9797; neighbours 2 P at 1.56–1.60 Å, 1 Li at 2.41 Å
O ×2 at 0.4119 0.2441 0.4769; neighbours 2 P at 1.55–1.61 Å, 1 Li at 2.44 Å
O ×2 at 0.6911 0.7858 0.2249; neighbours 1 H at 0.99 Å, 1 P at 1.54 Å
O ×2 at 0.6779 0.2756 0.7210; neighbours 1 H at 0.99 Å, 1 P at 1.55 Å
O ×2 at 0.0641 0.7486 0.9896; neighbours 1 H at 1.01 Å, 1 P at 1.60 Å, 1 V at 2.17 Å
O ×2 at 0.0619 0.2476 0.4888; neighbours 1 H at 1.01 Å, 1 P at 1.59 Å, 1 V at 2.17 Å
Volume 240.0 Å³ per formula unit, formation energy −1192 kcal/mol

YbAg2Cd
Space group Fm-3m (No. 225), 16 atoms in the conventional cell
Cell: a = 6.946 Å
Yb ×4 at 0.5000 0.0000 0.5000; neighbours 8 Ag at 3.01 Å, 6 Cd at 3.47 Å
Cd ×4 at 0.0000 0.0000 0.5000; neighbours 8 Ag at 3.01 Å, 6 Yb at 3.47 Å
Ag ×8 at 0.7500 0.2500 0.7500; neighbours 4 Cd at 3.01 Å, 4 Yb at 3.01 Å, 6 Ag at 3.47 Å
Volume 83.8 Å³ per formula unit, formation energy −20 kcal/mol

Ca3La2Sb3O14
Space group P-1 (No. 2), 22 atoms in the conventional cell
Cell: a = 7.440 Å, b = 7.443 Å, c = 7.483 Å, α = 60.53 °, β = 60.50 °, γ = 60.35 °
Ca ×1 at 0.5000 0.0000 0.5000; neighbours 8 O at 2.33–2.91 Å
Ca ×1 at 0.5000 0.5000 0.5000; neighbours 8 O at 2.23–2.62 Å
Ca ×1 at 0.0000 0.0000 0.0000; neighbours 6 O at 2.28–2.32 Å
La ×1 at 0.5000 0.5000 0.0000; neighbours 8 O at 2.37–2.78 Å
La ×1 at 0.0000 0.5000 0.5000; neighbours 8 O at 2.24–2.80 Å
Sb ×1 at 0.5000 0.0000 0.0000; neighbours 6 O at 1.94–2.01 Å
Sb ×1 at 0.0000 0.0000 0.5000; neighbours 6 O at 1.93–2.02 Å
Sb ×1 at 0.0000 0.5000 0.0000; neighbours 6 O at 1.95–2.00 Å
O ×2 at 0.3108 0.9049 0.3096; neighbours 2 Sb at 2.00 Å, 2 Ca at 2.58–2.91 Å
O ×2 at 0.3745 0.9070 0.8992; neighbours 1 Sb at 1.94 Å, 2 Ca at 2.31–2.48 Å, 1 La at 2.50 Å
O ×2 at 0.1009 0.0902 0.6269; neighbours 1 Sb at 1.93 Å, 2 Ca at 2.32–2.46 Å, 1 La at 2.52 Å
O ×2 at 0.6338 0.6194 0.6146; neighbours 2 Ca at 2.23–2.33 Å, 2 La at 2.24–2.37 Å
O ×2 at 0.0943 0.6320 0.0933; neighbours 1 Sb at 1.95 Å, 1 Ca at 2.28 Å, 2 La at 2.50–2.52 Å
O ×2 at 0.6851 0.6822 0.0862; neighbours 2 Sb at 1.99–2.01 Å, 1 Ca at 2.62 Å, 1 La at 2.78 Å
O ×2 at 0.9141 0.3172 0.3133; neighbours 2 Sb at 2.00–2.02 Å, 1 Ca at 2.60 Å, 1 La at 2.80 Å
Volume 296.1 Å³ per formula unit, formation energy −1344 kcal/mol

NaH12C4S2BrO2
Space group P2_1/c (No. 14), 88 atoms in the conventional cell
Cell: a = 6.333 Å, b = 9.766 Å, c = 16.283 Å, β = 93.51 °
Na ×4 at 0.2546 0.4296 0.0281; neighbours 4 O at 2.32–2.35 Å, 1 Br at 2.87 Å
H ×4 at 0.2573 0.6151 0.2331; neighbours 1 C at 1.09 Å
H ×4 at 0.7291 0.0704 0.7607; neighbours 1 C at 1.09 Å
H ×4 at 0.2011 0.4350 0.2243; neighbours 1 C at 1.09 Å
H ×4 at 0.6221 0.0772 0.6568; neighbours 1 C at 1.09 Å
H ×4 at 0.3300 0.3684 0.4607; neighbours 1 C at 1.09 Å
H ×4 at 0.3387 0.8338 0.9538; neighbours 1 C at 1.09 Å
H ×4 at 0.8635 0.1667 0.6848; neighbours 1 C at 1.09 Å
H ×4 at 0.8075 0.4319 0.4747; neighbours 1 C at 1.09 Å
H ×4 at 0.7061 0.8262 0.1468; neighbours 1 C at 1.09 Å
H ×4 at 0.9038 0.2313 0.0099; neighbours 1 C at 1.09 Å
H ×4 at 0.9132 0.0380 0.1972; neighbours 1 C at 1.09 Å
H ×4 at 0.5366 0.9660 0.1148; neighbours 1 C at 1.09 Å
C ×4 at 0.7633 0.3296 0.4947; neighbours 3 H at 1.09 Å, 1 S at 1.78 Å
C ×4 at 0.7666 0.0773 0.6964; neighbours 3 H at 1.09 Å, 1 S at 1.78 Å
C ×4 at 0.8600 0.4647 0.7596; neighbours 3 H at 1.09 Å, 1 S at 1.79 Å
C ×4 at 0.4027 0.3657 0.4017; neighbours 3 H at 1.09 Å, 1 S at 1.78 Å
S ×4 at 0.6201 0.2499 0.9101; neighbours 1 O at 1.51 Å, 2 C at 1.78 Å
S ×4 at 0.0859 0.0719 0.3271; neighbours 1 O at 1.52 Å, 2 C at 1.78 Å
Br ×4 at 0.2751 0.1904 0.1311; neighbours 1 Na at 2.87 Å
O ×4 at 0.0168 0.4504 0.9137; neighbours 1 S at 1.52 Å, 2 Na at 2.33 Å
O ×4 at 0.5315 0.3820 0.9424; neighbours 1 S at 1.51 Å, 2 Na at 2.32–2.35 Å
Volume 251.3 Å³ per formula unit, formation energy −229 kcal/mol

LiOsO3
Space group R3c (No. 161), 30 atoms in the conventional cell
Cell: a = 5.033 Å, c = 13.204 Å
Li ×6 at 0.6667 0.3333 0.0515; neighbours 6 O at 1.91–2.36 Å
Os ×6 at 0.3333 0.6667 0.1658; neighbours 6 O at 1.93 Å
O ×18 at 0.0340 0.7044 0.0850; neighbours 2 Li at 1.91–2.36 Å, 2 Os at 1.93 Å
Volume 48.3 Å³ per formula unit, formation energy −162 kcal/mol

Li8BiS6
Space group R-3 (No. 148), 45 atoms in the conventional cell
Cell: a = 6.822 Å, c = 18.971 Å
Li ×18 at 0.0035 0.3200 0.2115; neighbours 4 S at 2.39–2.46 Å
Li ×6 at 0.3333 0.6667 0.3255; neighbours 6 S at 2.65–2.91 Å
Bi ×3 at 0.6667 0.3333 0.3333; neighbours 6 S at 2.71 Å
S ×18 at 0.0109 0.3301 0.0819; neighbours 6 Li at 2.39–2.91 Å, 1 Bi at 2.71 Å
Volume 254.9 Å³ per formula unit, formation energy −409 kcal/mol